Crystal structures (computed, ±0.07 eV per atom)

### Be13U
Space group Fm-3c (No. 226), 112 atoms in the conventional cell
Cell: a = 10.160 Å
U ×8 at 0.2500 0.7500 0.7500; neighbours 24 Be at 2.98 Å
Be ×96 at 0.6760 0.6153 0.0000; neighbours 10 Be at 2.14–2.34 Å, 2 U at 2.98 Å
Be ×8 at 0.0000 0.5000 0.5000; neighbours 12 Be at 2.14 Å
Volume 131.1 Å³ per formula unit, formation energy −1.87 eV per formula unit

### ZnOF
Space group Pnma (No. 62), 12 atoms in the conventional cell
Cell: a = 9.958 Å, b = 3.203 Å, c = 4.501 Å
Zn ×4 at 0.1322 0.2500 0.5992; neighbours 3 F at 1.99–2.17 Å, 3 O at 2.04 Å
O ×4 at 0.3002 0.2500 0.3386; neighbours 3 Zn at 2.04 Å
F ×4 at 0.9363 0.2500 0.6879; neighbours 3 Zn at 1.99–2.17 Å
Volume 35.9 Å³ per formula unit, formation energy −4.27 eV per formula unit


BeVQ2 (Fm-3m), Q = Fe, Ru and Os (±0.05 eV per atom)

compound  a (Å)  formation energy (eV per formula unit)
BeVFe2    5.508  −0.52
BeVRu2    5.785  −1.37
BeVOs2    5.828  −0.87


Polymorphs of BeY2AlBO7 (±8 kJ/mol)

A) P2_1, 124.6 Å³ per formula unit, relative energy 0.0 kJ/mol
   Y: 8 O at 2.27–2.65 Å
   Be: 4 O at 1.57–1.67 Å
   Al: 4 O at 1.73–1.76 Å
   B: 4 O at 1.44–1.53 Å
   O: 0 to 1 B at 1.44–1.53 Å, 0 to 1 Al at 1.73–1.76 Å, 2 to 3 Y at 2.27–2.65 Å, 0 to 1 Be at 1.57–1.67 Å

B) P2_12_12_1, 136.5 Å³ per formula unit, relative energy 219.7 kJ/mol
   Y: 7 O at 2.14–3.18 Å
   Be: 4 O at 1.57–1.70 Å
   Al: 4 O at 1.73–1.80 Å
   B: 3 O at 1.36–1.39 Å
   O: 0 to 1 B at 1.36–1.39 Å, 0 to 1 Be at 1.57–1.70 Å, 1 to 3 Y at 2.14–3.18 Å, 0 to 1 Al at 1.73–1.80 Å

C) P2_12_12_1, 129.4 Å³ per formula unit, relative energy 223.9 kJ/mol
   Y: 8 to 9 O at 2.10–3.13 Å
   Be: 4 O at 1.55–1.72 Å
   Al: 4 O at 1.71–1.78 Å
   B: 3 O at 1.34–1.42 Å
   O: 0 to 1 B at 1.34–1.42 Å, 2 to 3 Y at 2.10–3.13 Å, 0 to 1 Al at 1.71–1.78 Å, 0 to 1 Be at 1.55–1.72 Å


Crystal structures (±0.07 eV/atom)

TmRhBi
Space group F-43m (No. 216), 12 atoms in the conventional cell
Cell: a = 6.618 Å
Tm ×4 at 0.5000 0.0000 0.5000; neighbours 4 Bi at 2.87 Å, 6 Rh at 3.31 Å, 12 Tm at 4.68 Å
Bi ×4 at 0.2500 0.7500 0.7500; neighbours 4 Tm at 2.87 Å, 4 Rh at 2.87 Å
Rh ×4 at 0.0000 0.5000 0.0000; neighbours 4 Bi at 2.87 Å, 6 Tm at 3.31 Å
Volume 72.5 Å³ per formula unit, formation energy -0.254 eV/atom

U3Rh3Bi4
Space group I-43d (No. 220), 40 atoms in the conventional cell
Cell: a = 9.719 Å
U ×12 at 0.3750 0.0000 0.2500; neighbours 4 Rh at 2.98 Å, 8 Bi at 3.32–3.41 Å, 8 U at 4.55 Å
Bi ×16 at 0.0874 0.0874 0.0874; neighbours 3 Rh at 2.74 Å, 6 U at 3.32–3.41 Å, 3 Bi at 3.59 Å
Rh ×12 at 0.8750 0.0000 0.2500; neighbours 4 Bi at 2.74 Å, 4 U at 2.98 Å
Volume 229.5 Å³ per formula unit, formation energy -0.500 eV/atom

ScRu2Bi
Space group Cm (No. 8), 8 atoms in the conventional cell
Cell: a = 9.587 Å, b = 3.191 Å, c = 6.196 Å, β = 129.55 °
Sc ×2 at 0.5609 0.0000 0.8009; neighbours 6 Ru at 2.64–2.92 Å, 4 Bi at 3.11–3.40 Å, 2 Sc at 3.19 Å
Bi ×2 at 0.6947 0.0000 0.4574; neighbours 6 Ru at 2.71–2.99 Å, 4 Sc at 3.11–3.40 Å, 2 Bi at 3.19 Å
Ru ×2 at 0.3074 0.0000 0.2142; neighbours 3 Sc at 2.64–2.81 Å, 5 Ru at 2.69–3.19 Å, 3 Bi at 2.84–2.99 Å
Ru ×2 at 0.4372 0.5000 0.0276; neighbours 5 Ru at 2.69–3.19 Å, 3 Bi at 2.71 Å, 3 Sc at 2.84–2.92 Å
Volume 73.1 Å³ per formula unit, formation energy -0.006 eV/atom

BiS3
Space group P-1 (No. 2), 8 atoms in the conventional cell
Cell: a = 4.191 Å, b = 6.079 Å, c = 8.095 Å, α = 108.15 °, β = 99.10 °, γ = 91.49 °
Bi ×2 at 0.2334 0.4154 0.6861; neighbours 6 S at 2.59–3.14 Å
S ×2 at 0.8549 0.1555 0.8696; neighbours 1 S at 1.96 Å, 1 Bi at 3.05 Å
S ×2 at 0.8675 0.7279 0.8969; neighbours 1 S at 1.96 Å, 2 Bi at 2.80–3.14 Å
S ×2 at 0.7143 0.2435 0.4552; neighbours 3 Bi at 2.59–2.95 Å
Volume 96.4 Å³ per formula unit, formation energy -0.038 eV/atom

Bi2S
Space group Cmce (No. 64), 24 atoms in the conventional cell
Cell: a = 4.073 Å, b = 14.044 Å, c = 11.635 Å
Bi ×8 at 0.5000 0.0090 0.3613; neighbours 2 S at 3.11 Å
Bi ×8 at 0.5000 0.3267 0.3805; neighbours 3 S at 2.61–2.97 Å
S ×8 at 0.0000 0.3265 0.8954; neighbours 5 Bi at 2.61–3.11 Å
Volume 83.2 Å³ per formula unit, formation energy -0.004 eV/atom

BiS2
Space group P-1 (No. 2), 6 atoms in the conventional cell
Cell: a = 3.948 Å, b = 5.660 Å, c = 7.672 Å, α = 107.57 °, β = 90.64 °, γ = 110.01 °
Bi ×2 at 0.9017 0.8054 0.6777; neighbours 5 S at 2.55–2.85 Å
S ×2 at 0.5957 0.2063 0.0649; neighbours 1 S at 2.09 Å, 2 Bi at 2.80–2.81 Å
S ×2 at 0.6523 0.3018 0.6021; neighbours 3 Bi at 2.55–2.85 Å
Volume 76.2 Å³ per formula unit, formation energy -0.202 eV/atom


X5Bi3 (P6_3/mcm), X = La, Ce, Pr, Nd, Sm, Eu and Tb (±1.2 kcal/mol per atom)

| compound | a (Å) | c (Å) | energy of formation (kcal/mol) |
| --- | --- | --- | --- |
| La5Bi3 | 9.608 | 6.646 | -186 |
| Ce5Bi3 | 9.499 | 6.536 | -179 |
| Pr5Bi3 | 9.406 | 6.480 | -182 |
| Nd5Bi3 | 9.338 | 6.454 | -182 |
| Sm5Bi3 | 9.287 | 6.511 | -180 |
| Eu5Bi3 | 9.555 | 7.135 | -199 |
| Tb5Bi3 | 9.080 | 6.328 | -166 |


Crystal structures

### Zr5CuBi3
Space group P6_3/mcm (No. 193), 18 atoms in the conventional cell
Cell: a = 8.681 Å, c = 5.871 Å
Zr ×6 at 0.0000 0.2619 0.7500; neighbours 2 Cu at 2.71 Å, 5 Bi at 2.96–3.12 Å, 10 Zr at 3.56–3.94 Å
Zr ×4 at 0.6667 0.3333 0.0000; neighbours 8 Zr at 2.94–3.56 Å, 6 Bi at 3.07 Å
Cu ×2 at 0.0000 0.0000 0.0000; neighbours 6 Zr at 2.71 Å, 2 Cu at 2.94 Å
Bi ×6 at 0.0000 0.6149 0.7500; neighbours 9 Zr at 2.96–3.12 Å, 2 Bi at 3.55 Å
Volume 191.6 Å³ per formula unit, formation energy -109 kcal/mol
Same arrangement of atoms: Zr5InPb3, Hf5CuPb3

### Dy3Bi
Space group Pm-3m (No. 221), 4 atoms in the conventional cell
Cell: a = 4.786 Å
Dy ×3 at 0.5000 0.0000 0.0000; neighbours 4 Bi at 3.38 Å, 14 Dy at 3.38–4.79 Å
Bi ×1 at 0.5000 0.5000 0.5000; neighbours 12 Dy at 3.38 Å
Volume 109.7 Å³ per formula unit, formation energy -43 kcal/mol
Same arrangement of atoms: Tm3Pb, LiW3, Ti3Ni, TbTh3

### DyBi
Space group Fm-3m (No. 225), 8 atoms in the conventional cell
Cell: a = 6.235 Å
Dy ×4 at 0.0000 0.0000 0.0000; neighbours 6 Bi at 3.12 Å, 12 Dy at 4.41 Å
Bi ×4 at 0.5000 0.0000 0.0000; neighbours 6 Dy at 3.12 Å
Volume 60.6 Å³ per formula unit, formation energy -52 kcal/mol
Same arrangement of atoms: PuAs, RhC, SrTe, EuP


Crystal structures (±0.05 eV/atom)

CsBiS2
Space group P2_1/c (No. 14), 16 atoms in the conventional cell
Cell: a = 7.662 Å, b = 9.600 Å, c = 7.257 Å, β = 101.89 °
Cs ×4; neighbours 8 S at 3.50–4.04 Å
Bi ×4; neighbours 4 S at 2.51–3.01 Å
S ×4; neighbours 2 Bi at 2.53–2.72 Å, 4 Cs at 3.50–3.56 Å
S ×4; neighbours 2 Bi at 2.51–3.01 Å, 4 Cs at 3.62–4.04 Å
Volume 130.6 Å³ per formula unit, formation energy -0.804 eV/atom

CsBiSe2
Space group P3m1 (No. 156), 4 atoms in the conventional cell
Cell: a = 4.295 Å, c = 8.978 Å
Cs ×1; neighbours 4 Se at 3.40 Å
Bi ×1; neighbours 6 Se at 2.92–3.00 Å
Se ×1; neighbours 3 Bi at 3.00 Å, 3 Cs at 3.41 Å
Se ×1; neighbours 3 Bi at 2.92 Å, 1 Cs at 3.40 Å
Volume 143.4 Å³ per formula unit, formation energy -0.687 eV/atom

Cs2Bi4Se7
Space group P2_1/m (No. 11), 26 atoms in the conventional cell
Cell: a = 13.128 Å, b = 4.191 Å, c = 15.367 Å, β = 94.39 °
Cs ×2; neighbours 8 Se at 3.51–3.76 Å
Cs ×2; neighbours 6 Se at 3.51–3.74 Å
Bi ×2; neighbours 6 Se at 2.79–3.16 Å
Bi ×2; neighbours 6 Se at 2.84–3.02 Å
Bi ×2; neighbours 6 Se at 2.78–3.19 Å
Bi ×2; neighbours 6 Se at 2.82–3.03 Å
Se ×2; neighbours 3 Bi at 2.82–2.98 Å, 3 Cs at 3.74–3.76 Å
Se ×2; neighbours 2 Bi at 2.78 Å, 3 Cs at 3.51–3.74 Å
Se ×2; neighbours 3 Bi at 2.79–2.98 Å, 2 Cs at 3.51 Å
Se ×2; neighbours 3 Bi at 2.93–2.97 Å, 3 Cs at 3.62–3.70 Å
Se ×2; neighbours 3 Bi at 2.84–2.92 Å, 2 Cs at 3.53 Å
Se ×2; neighbours 4 Bi at 2.89–3.03 Å, 1 Cs at 3.52 Å
Se ×2; neighbours 6 Bi at 2.98–3.19 Å
Volume 421.5 Å³ per formula unit, formation energy -0.636 eV/atom

CsBi3Se5
Space group Pnma (No. 62), 36 atoms in the conventional cell
Cell: a = 22.416 Å, b = 4.121 Å, c = 12.349 Å
Cs ×4; neighbours 8 Se at 3.53–3.79 Å
Bi ×4; neighbours 6 Se at 2.78–3.20 Å
Bi ×4; neighbours 6 Se at 2.78–3.12 Å
Bi ×4; neighbours 6 Se at 2.86–2.95 Å
Se ×4; neighbours 2 Bi at 2.78 Å, 3 Cs at 3.59–3.79 Å
Se ×4; neighbours 6 Bi at 2.95–3.20 Å
Se ×4; neighbours 3 Bi at 2.78–2.95 Å, 2 Cs at 3.76 Å
Se ×4; neighbours 4 Bi at 2.86–3.05 Å, 1 Cs at 3.53 Å
Se ×4; neighbours 3 Bi at 2.84–2.89 Å, 2 Cs at 3.62 Å
Volume 285.2 Å³ per formula unit, formation energy -0.552 eV/atom

CsTl2Bi
Space group P-1 (No. 2), 4 atoms in the conventional cell
Cell: a = 5.232 Å, b = 5.268 Å, c = 7.034 Å, α = 111.44 °, β = 90.65 °, γ = 119.23 °
Cs ×1; neighbours 8 Tl at 3.66–4.34 Å, 6 Bi at 4.36–4.45 Å, 6 Cs at 5.23–5.31 Å
Tl ×2; neighbours 3 Bi at 3.25–3.26 Å, 4 Cs at 3.66–4.34 Å
Bi ×1; neighbours 6 Tl at 3.25–3.26 Å, 6 Cs at 4.36–4.45 Å
Volume 153.1 Å³ per formula unit, formation energy -0.206 eV/atom

Sr2Cu2DyBi2O8
Space group C2/m (No. 12), 30 atoms in the conventional cell
Cell: a = 29.953 Å, b = 3.798 Å, c = 3.804 Å, β = 94.75 °
Sr ×4; neighbours 9 O at 2.57–2.78 Å
Dy ×2; neighbours 8 O at 2.39 Å
Cu ×4; neighbours 5 O at 1.90–2.43 Å
Bi ×4; neighbours 3 O at 2.09–2.24 Å
O ×4; neighbours 2 Cu at 1.90 Å, 2 Dy at 2.39 Å, 2 Sr at 2.71 Å
O ×4; neighbours 2 Cu at 1.91 Å, 2 Dy at 2.39 Å, 2 Sr at 2.71 Å
O ×4; neighbours 2 Bi at 2.24 Å, 1 Sr at 2.57 Å
O ×4; neighbours 1 Bi at 2.09 Å, 1 Cu at 2.43 Å, 4 Sr at 2.73–2.78 Å
Volume 215.7 Å³ per formula unit, formation energy -2.029 eV/atom

Sr2Cu2DyBi2O8
Space group C222 (No. 21), 60 atoms in the conventional cell
Cell: a = 5.396 Å, b = 30.182 Å, c = 5.396 Å
Sr ×8; neighbours 9 O at 2.60–2.83 Å
Dy ×4; neighbours 8 O at 2.39–2.41 Å
Cu ×8; neighbours 5 O at 1.91–2.43 Å
Bi ×8; neighbours 3 O at 2.08–2.20 Å
O ×8; neighbours 1 Bi at 2.08 Å, 1 Cu at 2.43 Å, 4 Sr at 2.70–2.83 Å
O ×4; neighbours 2 Cu at 1.91 Å, 2 Dy at 2.40 Å, 2 Sr at 2.71 Å
O ×4; neighbours 2 Cu at 1.91 Å, 2 Dy at 2.41 Å, 2 Sr at 2.71 Å
O ×8; neighbours 2 Bi at 2.20 Å, 1 Sr at 2.60 Å
O ×4; neighbours 2 Cu at 1.91 Å, 2 Dy at 2.39 Å, 2 Sr at 2.71 Å
O ×4; neighbours 2 Cu at 1.91 Å, 2 Dy at 2.40 Å, 2 Sr at 2.72 Å
Volume 219.7 Å³ per formula unit, formation energy -2.045 eV/atom

EuCuBi
Space group P6_3/mmc (No. 194), 6 atoms in the conventional cell
Cell: a = 4.587 Å, c = 8.553 Å
Eu ×2; neighbours 6 Bi at 3.40 Å, 6 Cu at 3.40 Å, 8 Eu at 4.28–4.59 Å
Cu ×2; neighbours 3 Bi at 2.65 Å, 6 Eu at 3.40 Å
Bi ×2; neighbours 3 Cu at 2.65 Å, 6 Eu at 3.40 Å
Volume 77.9 Å³ per formula unit, formation energy -0.718 eV/atom
Same arrangement of atoms: EuAgP, SmPdP, SrAgP, SrCuBi


Polymorphs of Bi (±7 meV/atom)

1) C2/m, 32.9 Å³ per formula unit, energy above the lowest 41 meV/atom; a = 6.625 Å, b = 6.258 Å, c = 3.316 Å, β = 106.7 °
   Bi (0.743, 0.500, 0.116): 6 Bi at 3.08–3.62 Å

2) R-3m, 35.2 Å³ per formula unit, energy above the lowest 0 meV/atom; a = 4.511 Å, c = 11.977 Å
   Bi (0.000, 0.000, 0.234): 6 Bi at 3.07–3.52 Å

3) Im-3m, 30.3 Å³ per formula unit, energy above the lowest 120 meV/atom; a = 3.927 Å
   Bi (0.000, 0.000, 0.000): 8 Bi at 3.40 Å

4) P-1, 35.1 Å³ per formula unit, energy above the lowest 0 meV/atom; a = 4.508 Å, b = 4.765 Å, c = 6.561 Å, α = 85.8 °, β = 89.7 °, γ = 90.0 °
   Bi (0.998, 0.531, 0.766): 6 Bi at 3.07–3.52 Å
   Bi (0.498, 0.968, 0.734): 6 Bi at 3.07–3.52 Å


ABi (Fm-3m), A = Nd, Sm, Tb and Tm (±0.05 eV per atom)

| compound | a (Å) | A–Bi distance (Å) | formation energy from the elements (eV per formula unit) |
| --- | --- | --- | --- |
| NdBi | 6.389 | 3.19 | -2.44 |
| SmBi | 6.341 | 3.17 | -2.37 |
| TbBi | 6.252 | 3.13 | -2.26 |
| TmBi | 6.185 | 3.09 | -2.10 |


Crystal structures (±6 kJ/mol per atom)

### UBi
Space group Pm-3m (No. 221), 2 atoms in the conventional cell
Cell: a = 3.824 Å
U ×1 at 0.5000 0.5000 0.5000
Bi ×1 at 0.0000 0.0000 0.0000
Volume 55.9 Å³ per formula unit, formation energy -52 kJ/mol
Same arrangement of atoms: MgSm, LaZn, YTl, MnHg

### U3Bi4
Space group I-43d (No. 220), 28 atoms in the conventional cell
Cell: a = 9.361 Å
U ×12 at 0.0000 0.2500 0.8750
Bi ×16 at 0.0788 0.4212 0.5788
Volume 205.1 Å³ per formula unit, formation energy -241 kJ/mol
Same arrangement of atoms: Th3Bi4

### UBi2
Space group P4/nmm (No. 129), 6 atoms in the conventional cell, origin choice 2
Cell: a = 4.447 Å, c = 8.987 Å
U ×2 at 0.7500 0.7500 0.7191
Bi ×2 at 0.7500 0.2500 0.0000
Bi ×2 at 0.2500 0.2500 0.6413
Volume 88.9 Å³ per formula unit, formation energy -92 kJ/mol
Same arrangement of atoms: UTe2, PrTe2, GdTe2, DyTe2

### UBi
Space group Fm-3m (No. 225), 8 atoms in the conventional cell
Cell: a = 6.359 Å
U ×4 at 0.5000 0.0000 0.0000
Bi ×4 at 0.0000 0.0000 0.0000
Volume 64.3 Å³ per formula unit, formation energy -68 kJ/mol
Same arrangement of atoms: ScP, SnC, CaZn, TmTe

### V3Bi2
Space group P2/m (No. 10), 20 atoms in the conventional cell
Cell: a = 9.896 Å, b = 4.002 Å, c = 10.117 Å, β = 93.30 °
V ×2 at 0.4172 0.5000 0.8648
V ×2 at 0.6761 0.5000 0.9108
V ×2 at 0.0628 0.0000 0.6433
V ×2 at 0.8024 0.0000 0.5676
V ×1 at 0.5000 0.5000 0.5000
V ×1 at 0.0000 0.5000 0.0000
V ×1 at 0.0000 0.5000 0.5000
V ×1 at 0.5000 0.0000 0.0000
Bi ×2 at 0.2614 0.5000 0.6214
Bi ×2 at 0.8936 0.5000 0.7468
Bi ×2 at 0.2015 0.0000 0.9191
Bi ×2 at 0.5676 0.0000 0.7196
Volume 100.0 Å³ per formula unit, formation energy 92 kJ/mol

### Y3Bi
Space group Pm-3m (No. 221), 4 atoms in the conventional cell
Cell: a = 4.826 Å
Y ×3 at 0.0000 0.5000 0.5000
Bi ×1 at 0.0000 0.0000 0.0000
Volume 112.4 Å³ per formula unit, formation energy -147 kJ/mol
Same arrangement of atoms: Pd3Zn, Ca3Mg, Mg3Hg, Ca3Cd

### YBi
Space group Fm-3m (No. 225), 8 atoms in the conventional cell
Cell: a = 6.232 Å
Y ×4 at 0.5000 0.0000 0.0000
Bi ×4 at 0.5000 0.5000 0.0000
Volume 60.5 Å³ per formula unit, formation energy -221 kJ/mol
Same arrangement of atoms: TmSb, CaZn, CaC, ZrPb

### Y5Bi3
Space group Pnma (No. 62), 32 atoms in the conventional cell
Cell: a = 11.930 Å, b = 9.372 Å, c = 8.176 Å
Y ×8 at 0.5663 0.0603 0.3118
Y ×4 at 0.7264 0.2500 0.6724
Y ×4 at 0.5039 0.2500 0.9774
Y ×4 at 0.7919 0.2500 0.1603
Bi ×4 at 0.9734 0.2500 0.9004
Bi ×8 at 0.8256 0.0071 0.4371
Volume 228.5 Å³ per formula unit, formation energy -687 kJ/mol